# Crystal structures (computed, from a machine-learned potential, ±0.05 eV/atom)

### PbH5C2N6SI
Space group P2_1/c (No. 14), 64 atoms in the conventional cell
Cell: a = 10.133 Å, b = 11.552 Å, c = 7.681 Å, β = 106.98 °
H ×4 at 0.9113 0.1092 0.7732
H ×4 at 0.8785 0.3345 0.9284
H ×4 at 0.9465 0.5955 0.3856
H ×4 at 0.1598 0.4260 0.8204
H ×4 at 0.7408 0.3731 0.7659
Pb ×4 at 0.3495 0.3406 0.5736
C ×4 at 0.6047 0.2369 0.9208
C ×4 at 0.7491 0.1077 0.8772
S ×4 at 0.5292 0.3685 0.9341
I ×4 at 0.8619 0.6228 0.8367
N ×4 at 0.5600 0.1337 0.9513
N ×4 at 0.6527 0.0515 0.9258
N ×4 at 0.7245 0.2225 0.8730
N ×4 at 0.8043 0.3049 0.8167
N ×4 at 0.8650 0.0613 0.8503
N ×4 at 0.8551 0.5593 0.3152
Volume 215.0 Å³ per formula unit, formation energy 0.057 eV/atom

---

### PbH10C6NS2I
Space group P-1 (No. 2), 42 atoms in the conventional cell
Cell: a = 4.476 Å, b = 11.202 Å, c = 11.273 Å, α = 111.29 °, β = 96.60 °, γ = 97.87 °
H ×2 at 0.2909 0.6205 0.2492
H ×2 at 0.9997 0.5513 0.1107
H ×2 at 0.1170 0.7944 0.1868
H ×2 at 0.7354 0.7348 0.1912
H ×2 at 0.2670 0.8611 0.4203
H ×2 at 0.9416 0.9242 0.3913
H ×2 at 0.6078 0.7536 0.4270
H ×2 at 0.9168 0.8185 0.5573
H ×2 at 0.7942 0.5741 0.4686
H ×2 at 0.1708 0.6337 0.4569
Pb ×2 at 0.1811 0.1756 0.0868
C ×2 at 0.6737 0.4390 0.2261
C ×2 at 0.0494 0.6134 0.2129
C ×2 at 0.9740 0.7477 0.2360
C ×2 at 0.0222 0.8336 0.3796
C ×2 at 0.8548 0.7631 0.4530
C ×2 at 0.9279 0.6276 0.4230
S ×2 at 0.6549 0.3443 0.0633
S ×2 at 0.4329 0.3821 0.3110
I ×2 at 0.5884 0.0252 0.1965
N ×2 at 0.8682 0.5518 0.2829
Volume 256.7 Å³ per formula unit, formation energy -0.157 eV/atom

---

### PbH8C5NS2I
Space group P2_1/c (No. 14), 72 atoms in the conventional cell
Cell: a = 4.577 Å, b = 10.804 Å, c = 19.234 Å, β = 94.06 °
H ×4 at 0.6067 0.4701 0.0651
H ×4 at 0.3096 0.5754 0.0589
H ×4 at 0.6637 0.7057 0.1221
H ×4 at 0.8476 0.5767 0.1605
H ×4 at 0.2661 0.6850 0.1982
H ×4 at 0.5741 0.6496 0.2557
H ×4 at 0.4923 0.4285 0.2421
H ×4 at 0.1260 0.4816 0.2384
Pb ×4 at 0.7236 0.1366 0.0607
C ×4 at 0.1390 0.3531 0.1188
C ×4 at 0.4652 0.5272 0.0951
C ×4 at 0.6329 0.6152 0.1454
C ×4 at 0.4480 0.6206 0.2084
C ×4 at 0.3333 0.4892 0.2141
S ×4 at 0.1385 0.3093 0.0316
S ×4 at 0.9326 0.2729 0.1749
I ×4 at 0.1597 0.9307 0.1087
N ×4 at 0.2986 0.4484 0.1409
Volume 237.2 Å³ per formula unit, formation energy -0.153 eV/atom